# LiAP4O12 (C2/c), A = Ti, V, Cr and Ni (computed, ±0.03 eV/atom)

compound: LiTiP4O12, LiVP4O12, LiCrP4O12, LiNiP4O12
a (Å): 11.810, 11.579, 11.571, 11.220
b (Å): 8.276, 8.252, 8.197, 8.148
c (Å): 9.849, 9.812, 9.688, 9.744
β (°): 118.7, 118.3, 117.8, 116.4
formation energy from the elements (eV/atom): -2.603, -2.517, -2.480, -2.234


# LiEP3O9 (Pnma), E = V, Mn, Fe and Ni

- LiVP3O9: a 9.138 Å, b 7.166 Å, c 12.218 Å, E–O distance 2.08 Å, formation energy from the elements -2.443 eV/atom
- LiMnP3O9: a 9.193 Å, b 7.231 Å, c 12.326 Å, E–O distance 2.07 Å, formation energy from the elements -2.458 eV/atom
- LiFeP3O9: a 8.984 Å, b 7.214 Å, c 12.136 Å, E–O distance 2.05 Å, formation energy from the elements -2.346 eV/atom
- LiNiP3O9: a 8.951 Å, b 7.113 Å, c 11.872 Å, E–O distance 1.99 Å, formation energy from the elements -2.306 eV/atom


# Li2TP2O7 (R-3c), T = V, Mn, Fe and Ni (±3 kJ/mol per atom)

| compound | a (Å) | c (Å) | T–O distance (Å) | formation energy (kJ/mol) |
| --- | --- | --- | --- | --- |
| Li2VP2O7 | 5.034 | 39.212 | 2.15 | -2949 |
| Li2MnP2O7 | 5.062 | 39.452 | 2.20 | -2961 |
| Li2FeP2O7 | 5.019 | 39.167 | 2.14 | -2812 |
| Li2NiP2O7 | 4.971 | 38.625 | 2.08 | -2758 |


# Li3T2P3O12 (R-3), T = V, Cr, Fe and Co (±0.03 eV per atom)

| compound | a (Å) | c (Å) | formation energy (eV per formula unit) |
| --- | --- | --- | --- |
| Li3V2P3O12 | 8.300 | 22.375 | -52.78 |
| Li3Cr2P3O12 | 8.247 | 22.102 | -51.53 |
| Li3Fe2P3O12 | 8.290 | 22.358 | -48.28 |
| Li3Co2P3O12 | 8.151 | 21.968 | -44.54 |


# Li3TP2O8 (C2/c), T = Ti, V, Mn and Fe (±0.7 kcal/mol per atom)

| compound | a (Å) | b (Å) | c (Å) | β (°) | volume per formula unit (Å³) | formation energy (kcal/mol) |
| --- | --- | --- | --- | --- | --- | --- |
| Li3TiP2O8 | 9.085 | 4.576 | 13.587 | 99.0 | 139.5 | -888 |
| Li3VP2O8 | 9.032 | 4.620 | 13.191 | 98.8 | 136.0 | -853 |
| Li3MnP2O8 | 8.845 | 4.631 | 13.501 | 99.8 | 136.2 | -821 |
| Li3FeP2O8 | 9.007 | 4.620 | 13.243 | 99.1 | 136.0 | -800 |


# LiXPO4 (Cmcm), X = V, Mn, Co and Ni (±0.03 eV per atom)

| compound | a (Å) | b (Å) | c (Å) | X–O distance (Å) | formation energy from the elements (eV per formula unit) |
| --- | --- | --- | --- | --- | --- |
| LiVPO4 | 5.490 | 8.328 | 6.084 | 2.11 | -18.00 |
| LiMnPO4 | 5.542 | 8.350 | 6.206 | 2.13 | -18.04 |
| LiCoPO4 | 5.416 | 8.139 | 6.136 | 2.03 | -16.22 |
| LiNiPO4 | 5.340 | 8.105 | 6.077 | 2.01 | -16.12 |